## Relaxed crystal structure (calculated, ±3 kJ/mol per atom)

Li7Mn4P8O28
Space group P1 (No. 1), 94 atoms in the conventional cell
Cell: a = 9.776 Å, b = 9.782 Å, c = 11.051 Å, α = 89.69 °, β = 77.34 °, γ = 89.65 °
Li: neighbours 4 to 5 O at 1.81–2.46 Å
Mn: neighbours 5 to 6 O at 1.91–2.61 Å
P: neighbours 4 O at 1.47–1.62 Å
O: neighbours 1 to 2 P at 1.47–1.62 Å, 0 to 2 Li at 1.81–2.46 Å, 0 to 2 Mn at 1.91–2.61 Å
Volume 515.6 Å³ per formula unit, formation energy -11595 kJ/mol